## Relaxed crystal structure (computed, ±3 kJ/mol per atom)

Na6Ca6Hf2SiS11O48
Space group P1 (No. 1), 222 atoms in the conventional cell
Cell: a = 8.948 Å, b = 15.307 Å, c = 22.670 Å, α = 90.04 °, β = 90.43 °, γ = 90.32 °
Na: neighbours 5 to 8 O at 2.18–3.03 Å
Ca: neighbours 6 to 8 O at 2.12–3.12 Å
Hf: neighbours 6 O at 1.88–2.22 Å
Si: neighbours 4 O at 1.57–1.68 Å
S: neighbours 4 O at 1.44–1.52 Å
O: neighbours 0 to 1 S at 1.44–1.52 Å, 0 to 2 Ca at 2.12–3.12 Å, 0 to 3 Na at 2.18–3.03 Å, 0 to 1 Si at 1.57–1.68 Å, 0 to 1 Hf at 1.88–2.22 Å
Volume 1035.0 Å³ per formula unit, formation energy -16914 kJ/mol